## Relaxed crystal structures (calculated, from a machine-learned potential, ±3 kJ/mol per atom)

CaSnS3
Space group P4_3 (No. 78), 100 atoms in the conventional cell
Cell: a = 14.170 Å, c = 13.172 Å
Ca ×4 at 0.2841 0.7498 0.4207; neighbours 6 S at 2.70–3.29 Å
Ca ×4 at 0.2873 0.2551 0.7101; neighbours 7 S at 2.72–3.44 Å
Ca ×4 at 0.5436 0.8495 0.5008; neighbours 7 S at 2.77–3.48 Å
Ca ×4 at 0.3273 0.9584 0.6975; neighbours 6 S at 2.71–3.10 Å
Ca ×4 at 0.1438 0.5390 0.7088; neighbours 7 S at 2.75–3.12 Å
Sn ×4 at 0.4285 0.7234 0.7505; neighbours 4 S at 2.34–2.45 Å
Sn ×4 at 0.0843 0.7933 0.2309; neighbours 4 S at 2.35–2.41 Å
Sn ×4 at 0.9363 0.6280 0.4561; neighbours 5 S at 2.36–2.65 Å
Sn ×4 at 0.0720 0.8829 0.8260; neighbours 4 S at 2.34–2.47 Å
Sn ×4 at 0.4358 0.6350 0.1794; neighbours 5 S at 2.38–2.69 Å
S ×4 at 0.9873 0.4924 0.3610; neighbours 1 Sn at 2.40 Å, 3 Ca at 2.71–2.82 Å
S ×4 at 0.9426 0.5923 0.6311; neighbours 1 Sn at 2.36 Å, 3 Ca at 2.82–3.29 Å
S ×4 at 0.1039 0.6839 0.0988; neighbours 1 Sn at 2.35 Å, 3 Ca at 2.85–2.90 Å
S ×4 at 0.0863 0.7069 0.3888; neighbours 2 Sn at 2.41–2.56 Å, 2 Ca at 2.90–3.08 Å
S ×4 at 0.9267 0.8572 0.2358; neighbours 2 Sn at 2.41 Å, 1 Ca at 3.44 Å
S ×4 at 0.2506 0.5870 0.5425; neighbours 1 Sn at 2.34 Å, 2 Ca at 2.75–2.85 Å
S ×4 at 0.3607 0.8438 0.8602; neighbours 1 Sn at 2.43 Å, 3 Ca at 2.72–2.85 Å
S ×4 at 0.3737 0.7933 0.5959; neighbours 1 Sn at 2.39 Å, 3 Ca at 2.70–2.83 Å
S ×4 at 0.3420 0.5802 0.7989; neighbours 2 Sn at 2.45–2.69 Å, 2 Ca at 3.09 Å
S ×4 at 0.1077 0.7216 0.8161; neighbours 1 Sn at 2.34 Å, 3 Ca at 2.82–2.99 Å
S ×4 at 0.8944 0.7942 0.5363; neighbours 2 Sn at 2.36–2.65 Å, 1 Ca at 2.93 Å
S ×4 at 0.1186 0.9109 0.6476; neighbours 2 Sn at 2.47 Å, 1 Ca at 3.10 Å
S ×4 at 0.3832 0.7863 0.1080; neighbours 2 Sn at 2.46–2.49 Å, 2 Ca at 2.86–3.12 Å
S ×4 at 0.5527 0.6788 0.3112; neighbours 2 Sn at 2.48–2.53 Å, 2 Ca at 2.79–3.48 Å
S ×4 at 0.3304 0.5937 0.3125; neighbours 1 Sn at 2.38 Å, 2 Ca at 2.71–2.77 Å
Volume 132.2 Å³ per formula unit, formation energy −529 kJ/mol

---

CaSnS3
Space group Ama2 (No. 40), 20 atoms in the conventional cell
Cell: a = 7.785 Å, b = 13.987 Å, c = 4.438 Å
Ca ×4 at 0.7500 0.7042 0.9620; neighbours 7 S at 2.84–2.98 Å
Sn ×4 at 0.0000 0.5000 0.6480; neighbours 4 S at 2.36–2.45 Å
S ×4 at 0.7500 0.9960 0.4844; neighbours 2 Sn at 2.45 Å, 1 Ca at 2.91 Å
S ×8 at 0.0160 0.8435 0.9525; neighbours 1 Sn at 2.36 Å, 3 Ca at 2.84–2.98 Å
Volume 120.8 Å³ per formula unit, formation energy −589 kJ/mol

---

Ca4Sn3S10
Space group Pbca (No. 61), 68 atoms in the conventional cell
Cell: a = 6.651 Å, b = 7.074 Å, c = 32.462 Å
Ca ×8 at 0.9694 0.0932 0.0705; neighbours 8 S at 2.79–3.47 Å
Ca ×8 at 0.5032 0.4067 0.2056; neighbours 6 S at 2.74–2.98 Å
Sn ×4 at 0.5000 0.0000 0.0000; neighbours 6 S at 2.54–2.58 Å
Sn ×8 at 0.9940 0.4930 0.1457; neighbours 6 S at 2.46–2.63 Å
S ×8 at 0.1318 0.4566 0.0729; neighbours 2 Sn at 2.54 Å, 2 Ca at 2.79–2.82 Å
S ×8 at 0.8868 0.5365 0.2175; neighbours 1 Sn at 2.46 Å, 3 Ca at 2.74–2.77 Å
S ×8 at 0.8172 0.8099 0.1242; neighbours 2 Sn at 2.54–2.63 Å, 3 Ca at 2.84–3.00 Å
S ×8 at 0.1923 0.1976 0.1645; neighbours 2 Sn at 2.54–2.61 Å, 3 Ca at 2.78–3.47 Å
S ×8 at 0.3173 0.6874 0.9835; neighbours 2 Sn at 2.55–2.58 Å, 3 Ca at 2.83–3.23 Å
Volume 381.8 Å³ per formula unit, formation energy −2168 kJ/mol

---

CaSnS3
Space group Fd-3m (No. 227), 80 atoms in the conventional cell, origin choice 2
Cell: a = 12.643 Å
Ca ×16 at 0.0000 0.7500 0.2500; neighbours 6 S at 2.99 Å
Sn ×16 at 0.0000 0.2500 0.2500; neighbours 6 S at 2.52 Å
S ×48 at 0.1250 0.6250 0.8427; neighbours 2 Sn at 2.52 Å, 2 Ca at 2.99 Å
Volume 126.3 Å³ per formula unit, formation energy −448 kJ/mol
Same arrangement of atoms: AgAuO3, NaSbO3

---

CaSnS3
Space group P2_13 (No. 198), 40 atoms in the conventional cell
Cell: a = 9.826 Å
Ca ×4 at 0.2563 0.7563 0.7437; neighbours 6 S at 2.82–2.87 Å
Ca ×4 at 0.7082 0.2082 0.2918; neighbours 6 S at 2.83–2.98 Å
Sn ×4 at 0.0200 0.5200 0.9800; neighbours 6 S at 2.53–2.59 Å
Sn ×4 at 0.4791 0.9791 0.5209; neighbours 6 S at 2.54–2.64 Å
S ×12 at 0.0422 0.7788 0.9340; neighbours 2 Sn at 2.54–2.59 Å, 2 Ca at 2.82 Å
S ×12 at 0.1005 0.2757 0.9911; neighbours 2 Sn at 2.53–2.64 Å, 2 Ca at 2.87–2.98 Å
Volume 118.6 Å³ per formula unit, formation energy −488 kJ/mol

---

CaSnS3
Space group P2_1/c (No. 14), 60 atoms in the conventional cell
Cell: a = 8.972 Å, b = 9.348 Å, c = 19.530 Å, β = 92.98 °
Ca ×4 at 0.0326 0.1094 0.2686; neighbours 7 S at 2.85–3.15 Å
Ca ×4 at 0.2516 0.8847 0.1076; neighbours 6 S at 2.78–3.05 Å
Ca ×4 at 0.2788 0.3744 0.1099; neighbours 6 S at 2.81–3.05 Å
Sn ×4 at 0.8144 0.3808 0.0741; neighbours 4 S at 2.34–2.45 Å
Sn ×4 at 0.7805 0.8290 0.0879; neighbours 4 S at 2.31–2.43 Å
Sn ×4 at 0.5635 0.1162 0.1955; neighbours 4 S at 2.34–2.44 Å
S ×4 at 0.3016 0.1376 0.1988; neighbours 1 Sn at 2.36 Å, 3 Ca at 2.81–2.98 Å
S ×4 at 0.7210 0.1303 0.2948; neighbours 1 Sn at 2.34 Å, 3 Ca at 2.87–3.05 Å
S ×4 at 0.9954 0.3347 0.1621; neighbours 1 Sn at 2.34 Å, 3 Ca at 2.81–2.97 Å
S ×4 at 0.9772 0.8881 0.1673; neighbours 1 Sn at 2.35 Å, 3 Ca at 2.78–2.89 Å
S ×4 at 0.8454 0.3757 0.9560; neighbours 1 Sn at 2.34 Å, 2 Ca at 2.85–2.86 Å
S ×4 at 0.8042 0.8687 0.9723; neighbours 1 Sn at 2.31 Å, 2 Ca at 2.81–2.86 Å
S ×4 at 0.5847 0.2454 0.0881; neighbours 2 Sn at 2.44 Å, 1 Ca at 3.05 Å
S ×4 at 0.5574 0.8792 0.1492; neighbours 2 Sn at 2.39–2.43 Å, 1 Ca at 2.82 Å
S ×4 at 0.7035 0.5911 0.1186; neighbours 2 Sn at 2.39–2.41 Å, 1 Ca at 3.15 Å
Volume 136.3 Å³ per formula unit, formation energy −564 kJ/mol